Relaxed crystal structures (computed, ±5 kJ/mol per atom)

### NiSO9
Space group P1 (No. 1), 11 atoms in the conventional cell
Cell: a = 5.292 Å, b = 5.326 Å, c = 6.239 Å, α = 66.05 °, β = 66.78 °, γ = 60.64 °
Ni ×1 at 0.8482 0.1910 0.2473
S ×1 at 0.5782 0.9223 0.0014
O ×1 at 0.6694 0.0052 0.1433
O ×1 at 0.2582 0.0509 0.0268
O ×1 at 0.7048 0.6040 0.0262
O ×1 at 0.0348 0.3958 0.5539
O ×1 at 0.7249 0.0742 0.7392
O ×1 at 0.3063 0.6532 0.7820
O ×1 at 0.0611 0.3899 0.3550
O ×1 at 0.6671 0.0206 0.5551
O ×1 at 0.3430 0.6927 0.5697
Volume 135.8 Å³ per formula unit, formation energy -643 kJ/mol

### ZnEuSnWO6
Space group F-43m (No. 216), 40 atoms in the conventional cell
Cell: a = 7.913 Å
Eu ×4 at 0.2500 0.7500 0.2500
Zn ×4 at 0.5000 0.0000 0.5000
Sn ×4 at 0.2500 0.2500 0.2500
W ×4 at 0.0000 0.0000 0.5000
O ×24 at 0.2590 0.0000 0.0000
Volume 123.9 Å³ per formula unit, formation energy -2107 kJ/mol
Same arrangement of atoms: SrEuDySbO6, SrNiPrGdO6, KSrPrBiO6, BaSrNdMnO6

### KMg14Y
Space group P-6m2 (No. 187), 16 atoms in the conventional cell
Cell: a = 6.663 Å, c = 10.451 Å
K ×1 at 0.0000 0.0000 0.5000
Y ×1 at 0.0000 0.0000 0.0000
Mg ×3 at 0.0062 0.5031 0.0000
Mg ×3 at 0.0082 0.5041 0.5000
Mg ×6 at 0.1717 0.8283 0.2427
Mg ×2 at 0.6667 0.3333 0.2492
Volume 401.8 Å³ per formula unit, formation energy 123 kJ/mol
Same arrangement of atoms: Mg14MnFe, Mg14CeY, RbMg14Y, NaMg14W


Relaxed crystal structures (±1.2 kcal/mol per atom)

DyAl3
Space group R-3m (No. 166), 36 atoms in the conventional cell
Cell: a = 6.126 Å, c = 21.046 Å
Dy ×3 at 0.3333 0.6667 0.6667; neighbours 12 Al at 3.04–3.06 Å, 8 Dy at 4.29–4.59 Å
Dy ×6 at 0.3333 0.6667 0.8849; neighbours 12 Al at 3.00–3.07 Å, 7 Dy at 4.15–4.59 Å
Al ×9 at 0.5000 0.5000 0.0000; neighbours 4 Al at 2.87 Å, 4 Dy at 3.00–3.06 Å
Al ×18 at 0.5179 0.0357 0.7769; neighbours 6 Al at 2.74–2.87 Å, 4 Dy at 3.00–3.07 Å
Volume 76.0 Å³ per formula unit, formation energy -44 kcal/mol

MgLa4Ga2Fe2O12
Space group P1 (No. 1), 21 atoms in the conventional cell
Cell: a = 5.565 Å, b = 6.346 Å, c = 7.861 Å, α = 90.30 °, β = 92.44 °, γ = 93.17 °
La ×1 at 0.4201 0.4020 0.2783; neighbours 9 O at 2.38–3.19 Å
La ×1 at 0.0534 0.8637 0.1991; neighbours 9 O at 2.36–3.38 Å
La ×1 at 0.5304 0.5871 0.7734; neighbours 9 O at 2.46–3.36 Å
La ×1 at 0.0068 0.0790 0.7492; neighbours 8 O at 2.34–2.79 Å
Mg ×1 at 0.8601 0.2196 0.3775; neighbours 4 O at 1.87–1.93 Å
Ga ×1 at 0.5462 0.0480 0.9930; neighbours 5 O at 1.90–2.05 Å
Ga ×1 at 0.0100 0.5995 0.5329; neighbours 4 O at 1.82–1.93 Å
Fe ×1 at 0.4796 0.9865 0.5201; neighbours 6 O at 2.05–2.46 Å
Fe ×1 at 0.0227 0.4478 0.9889; neighbours 4 O at 1.91–2.19 Å
O ×1 at 0.9126 0.5056 0.3056; neighbours 1 Mg at 1.91 Å, 1 Ga at 1.93 Å, 3 La at 2.52–2.95 Å
O ×1 at 0.6342 0.0497 0.2353; neighbours 1 Mg at 1.93 Å, 1 Ga at 1.95 Å, 1 Fe at 2.46 Å, 3 La at 2.62–3.38 Å
O ×1 at 0.1022 0.4614 0.7291; neighbours 1 Ga at 1.85 Å, 1 Fe at 2.11 Å, 3 La at 2.46–3.36 Å
O ×1 at 0.3937 0.9517 0.7797; neighbours 1 Ga at 1.93 Å, 1 Fe at 2.13 Å, 2 La at 2.34–2.48 Å
O ×1 at 0.3148 0.6943 0.4626; neighbours 1 Ga at 1.88 Å, 1 Fe at 2.06 Å, 3 La at 2.46–2.78 Å
O ×1 at 0.2229 0.1671 0.0475; neighbours 1 Ga at 2.05 Å, 1 Fe at 2.19 Å, 3 La at 2.44–2.63 Å
O ×1 at 0.7111 0.3104 0.9468; neighbours 1 Ga at 1.90 Å, 1 Fe at 1.91 Å, 3 La at 2.46–3.19 Å
O ×1 at 0.8016 0.8011 0.5793; neighbours 1 Ga at 1.82 Å, 1 Fe at 2.23 Å, 3 La at 2.41–3.37 Å
O ×1 at 0.6529 0.2783 0.5577; neighbours 1 Mg at 1.91 Å, 1 Fe at 2.05 Å, 3 La at 2.65–2.79 Å
O ×1 at 0.7975 0.8446 0.9512; neighbours 1 Ga at 1.99 Å, 3 La at 2.36–2.52 Å
O ×1 at 0.2989 0.6321 0.0573; neighbours 1 Fe at 1.93 Å, 3 La at 2.37–2.65 Å
O ×1 at 0.1688 0.1298 0.4272; neighbours 1 Mg at 1.87 Å, 1 Fe at 2.10 Å, 3 La at 2.49–2.74 Å
Volume 277.0 Å³ per formula unit, formation energy -1343 kcal/mol